## Relaxed crystal structures (computed, ±0.05 eV/atom)

HoBi
Space group Pm-3m (No. 221), 2 atoms in the conventional cell
Cell: a = 3.811 Å
Ho ×1 at 0.5000 0.5000 0.5000; neighbours 8 Bi at 3.30 Å, 6 Ho at 3.81 Å
Bi ×1 at 0.0000 0.0000 0.0000; neighbours 8 Ho at 3.30 Å
Volume 55.3 Å³ per formula unit, formation energy -0.796 eV/atom
Same arrangement of atoms: YTl, MgSm, TmCu, CaCd

Na2CoSiCO7
Space group P2_1/m (No. 11), 48 atoms in the conventional cell
Cell: a = 9.321 Å, b = 6.184 Å, c = 9.990 Å, β = 90.88 °
Na ×4 at 0.7247 0.9892 0.3613; neighbours 7 O at 2.32–2.85 Å
Na ×4 at 0.7542 0.9973 0.8862; neighbours 6 O at 2.22–2.70 Å
Co ×2 at 0.8391 0.2500 0.5817; neighbours 6 O at 1.83–1.93 Å
Co ×2 at 0.8995 0.2500 0.1161; neighbours 4 O at 1.86–1.89 Å
Si ×2 at 0.9376 0.7500 0.1706; neighbours 4 O at 1.62–1.64 Å
Si ×2 at 0.9186 0.7500 0.6320; neighbours 4 O at 1.63–1.65 Å
C ×2 at 0.5517 0.2500 0.1103; neighbours 3 O at 1.25–1.28 Å
C ×2 at 0.5931 0.2500 0.6339; neighbours 3 O at 1.23–1.32 Å
O ×2 at 0.5347 0.7500 0.3382; neighbours 1 C at 1.23 Å, 2 Na at 2.32 Å
O ×2 at 0.5826 0.7500 0.9052; neighbours 1 C at 1.26 Å, 2 Na at 2.22 Å
O ×2 at 0.6382 0.2500 0.0162; neighbours 1 C at 1.25 Å, 2 Na at 2.31 Å
O ×2 at 0.6445 0.2500 0.5133; neighbours 1 C at 1.30 Å, 1 Co at 1.93 Å, 2 Na at 2.35 Å
O ×2 at 0.5989 0.2500 0.2309; neighbours 1 C at 1.28 Å, 2 Na at 2.37 Å
O ×2 at 0.6992 0.2500 0.7224; neighbours 1 C at 1.32 Å, 1 Co at 1.93 Å, 2 Na at 2.31 Å
O ×2 at 0.9130 0.2500 0.4101; neighbours 1 Si at 1.63 Å, 1 Co at 1.86 Å, 2 Na at 2.43 Å
O ×2 at 0.9280 0.2500 0.9299; neighbours 1 Si at 1.62 Å, 1 Co at 1.88 Å, 2 Na at 2.29 Å
O ×2 at 0.9830 0.7500 0.3278; neighbours 1 Si at 1.62 Å, 1 Co at 1.88 Å, 2 Na at 2.85 Å
O ×2 at 0.9190 0.7500 0.7969; neighbours 1 Si at 1.65 Å, 1 Co at 1.89 Å, 2 Na at 2.35 Å
O ×4 at 0.8389 0.9669 0.1448; neighbours 1 Si at 1.64 Å, 1 Co at 1.86 Å, 2 Na at 2.43–2.70 Å
O ×4 at 0.8242 0.9548 0.5786; neighbours 1 Si at 1.63 Å, 1 Co at 1.83 Å, 1 Na at 2.36 Å
Volume 143.9 Å³ per formula unit, formation energy -1.892 eV/atom

F2
Space group P-1 (No. 2), 4 atoms in the conventional cell
Cell: a = 3.112 Å, b = 3.976 Å, c = 5.729 Å, α = 106.31 °, β = 90.06 °, γ = 110.75 °
F ×2 at 0.7677 0.9492 0.7105
F ×2 at 0.5327 0.6451 0.8005
Volume 31.6 Å³ per formula unit, formation energy -0.039 eV/atom

Li2Co2H24C6N12O15
Space group P1 (No. 1), 61 atoms in the conventional cell
Cell: a = 4.986 Å, b = 9.447 Å, c = 10.992 Å, α = 87.38 °, β = 88.35 °, γ = 89.76 °
Li: neighbours 4 O at 1.90–1.98 Å
Co: neighbours 3 O at 2.06–2.10 Å, 3 N at 2.13–2.16 Å
H: neighbours 0 to 1 N at 1.01 Å, 0 to 1 O at 0.97 Å
C: neighbours 2 O at 1.26–1.28 Å, 1 N at 1.36–1.38 Å
N: neighbours 1 to 2 H at 1.01 Å, 0 to 1 C at 1.36–1.38 Å, 1 N at 1.40 Å, 0 to 1 Co at 2.13–2.16 Å
O: neighbours 0 to 1 C at 1.26–1.28 Å, 0 to 1 Li at 1.90–1.98 Å, 0 to 1 Co at 2.06–2.10 Å, 0 to 2 H at 0.97 Å
Volume 517.0 Å³ per formula unit, formation energy -0.756 eV/atom

RhPdPb4
Space group I422 (No. 97), 12 atoms in the conventional cell
Cell: a = 6.708 Å, c = 5.780 Å
Pd ×2 at 0.5000 0.5000 0.5000; neighbours 2 Rh at 2.89 Å, 8 Pb at 2.90 Å
Rh ×2 at 0.5000 0.5000 0.0000; neighbours 2 Pd at 2.89 Å, 8 Pb at 2.90 Å
Pb ×8 at 0.1633 0.6633 0.2500; neighbours 2 Rh at 2.90 Å, 2 Pd at 2.90 Å, 11 Pb at 3.10–3.63 Å
Volume 130.0 Å³ per formula unit, formation energy -0.178 eV/atom
Same arrangement of atoms: Zr4FeNi, FeCoSn4, Zr4FeCo, Zr4CoNi

Pb2Ta2O7
Space group Cmc2_1 (No. 36), 44 atoms in the conventional cell
Cell: a = 3.962 Å, b = 26.682 Å, c = 5.777 Å
Ta ×4 at 0.0000 0.6620 0.7500; neighbours 6 O at 1.85–2.19 Å
Ta ×4 at 0.0000 0.5568 0.2517; neighbours 6 O at 1.84–2.27 Å
Pb ×4 at 0.0000 0.7892 0.7580; neighbours 6 O at 2.40–2.57 Å
Pb ×4 at 0.0000 0.9434 0.2749; neighbours 11 O at 2.49–3.01 Å
O ×4 at 0.0000 0.5975 0.9545; neighbours 2 Ta at 2.03–2.09 Å, 2 Pb at 2.49 Å
O ×4 at 0.0000 0.5027 0.4718; neighbours 2 Ta at 1.92–2.27 Å, 4 Pb at 2.78–3.01 Å
O ×4 at 0.0000 0.7073 0.9927; neighbours 1 Ta at 1.85 Å, 3 Pb at 2.51–2.57 Å
O ×4 at 0.0000 0.6077 0.4667; neighbours 2 Ta at 1.84–2.19 Å, 2 Pb at 2.99 Å
O ×4 at 0.0000 0.7141 0.5285; neighbours 1 Ta at 1.89 Å, 3 Pb at 2.40–2.52 Å
O ×4 at 0.0000 0.8487 0.2417; neighbours 2 Ta at 2.00 Å, 1 Pb at 2.54 Å
O ×4 at 0.0000 0.9480 0.7059; neighbours 2 Ta at 2.00 Å, 2 Pb at 2.49–2.92 Å
Volume 152.7 Å³ per formula unit, formation energy -2.426 eV/atom